Lowest-energy products of mixtures of solids, 0 K (computed)

Pm2Se3 + Lu2Se3: no products of lower energy found

LuN + Zn: no products of lower energy found

La2Se3 + WSe2: no products of lower energy found

DyCl3 + ThCl4: no products of lower energy found

3 WBr4 + 4 In = 3 W + 4 InBr3
Formation energies (eV): WBr4 -2.5887; In 0.0000; W 0.0000; InBr3 -3.9476.
ΔE = 3×(0.0000) + 4×(-3.9476) − 3×(-2.5887) − 4×(0.0000) ≈ -8.02 ± 0.4 eV

6 Ir2S3 + 13 Re = 4 ReIr3 + 9 ReS2
Formation energies (eV): Ir2S3 -2.2616; Re 0.0000; ReIr3 -0.5545; ReS2 -1.8399.
ΔE = 4×(-0.5545) + 9×(-1.8399) − 6×(-2.2616) − 13×(0.0000) ≈ -5.21 ± 1.4 eV

Cr2Se3 + 2 Tb = 2 Cr + Tb2Se3
Formation energies (eV): Cr2Se3 -3.62; Tb 0.00; Cr 0.00; Tb2Se3 -10.83.
ΔE = 2×(0.00) + 1×(-10.83) − 1×(-3.62) − 2×(0.00) = -7.21 ± 0.3 eV

ScI3 + GaI3: no products of lower energy found

* * *

Pm2Se3 + IrSe2: no products of lower energy found
Pr2Se3 + Th = 2 PrSe + ThSe   -24 ± 5 kcal/mol
MgSe + CaSe: no products of lower energy found
GaCl3 + HgCl2: no products of lower energy found
InF3 + TcF4: no products of lower energy found
NdF3 + Er = Nd + ErF3   -2 ± 2 kcal/mol

* * *

Pm2Se3 + 3 H2Se → 3 H2 + 2 Se + 2 PmSe2   -41 ± 70 kJ/mol
ErN + BN: no products of lower energy found
AsBr3 + Tm → As + TmBr3   -592 ± 10 kJ/mol
HgTe + ZnTe: no products of lower energy found
BaI2 + PI3: no products of lower energy found
2 Fe2O3 + 3 Ce → 4 Fe + 3 CeO2   -1650 ± 20 kJ/mol
LiI + Tm: no products of lower energy found
2 AgI + Eu → 2 Ag + EuI2   -433 ± 10 kJ/mol

* * *

PmSe polymorphs (±7 meV/atom)

1) Fm-3m, 50.1 Å³ per formula unit, energy above the lowest 0 meV/atom; a = 5.850 Å
   Pm (0.000, 0.500, 0.000): 6 Se at 2.93 Å
   Se (0.000, 0.000, 0.000): 6 Pm at 2.93 Å
2) R3m, 50.8 Å³ per formula unit, energy above the lowest 74 meV/atom; a = 4.027 Å, c = 21.682 Å
   Pm (0.667, 0.333, 0.150): 6 Se at 2.90–3.02 Å
   Pm (0.667, 0.333, 0.975): 6 Se at 2.87–2.99 Å
   Se (0.000, 0.000, 0.231): 6 Pm at 2.87–2.90 Å
   Se (0.000, 0.000, 0.061): 6 Pm at 2.99–3.02 Å

* * *

Lowest-energy products of mixtures of solids, 0 K

Pm2Se3 + Ag2Se: no products of lower energy found

CrBr3 + TiBr4: no products of lower energy found

Al2Se3 + PuSe2: no products of lower energy found

* * *

Pm–Se compounds (±0.7 kcal/mol per atom of the compound)

| compound | Se per Pm | formation energy per Pm (kcal/mol) | formation energy per Se (kcal/mol) |
| --- | --- | --- | --- |
| PmSe | 1.00 | -101 | -101 |
| Pm2Se3 | 1.50 | -129 | -86 |
| PmSe2 | 2.00 | -133 | -67 |

2 PmSe + Se → Pm2Se3: -56 ± 4 kcal/mol, or -56 per Se
Pm2Se3 + Se -> 2 PmSe2: -9 ± 5 kcal/mol, or -9 per Se

* * *

Lowest-energy products of mixtures of solids, 0 K

Pm2Se3 + MnSe: no products of lower energy found
Er2Te3 + U: no products of lower energy found
BBr3 + LuBr3: no products of lower energy found
Yb2S3 + HfS2: no products of lower energy found

* * *

MgPm2Se4 polymorphs (±5 kJ/mol)

a) P2_1/c, 185.7 Å³ per formula unit, relative energy 43.3 kJ/mol
   Pm: 7 Se at 2.89–3.45 Å
   Mg: 4 Se at 2.48–2.60 Å
   Se: 1 Mg at 2.48–2.60 Å, 3 to 4 Pm at 2.89–3.45 Å

b) P-1, 183.4 Å³ per formula unit, relative energy 63.9 kJ/mol
   Pm: 7 Se at 2.82–3.89 Å
   Mg: 5 Se at 2.62–2.80 Å
   Se: 0 to 2 Mg at 2.62–2.80 Å, 3 to 4 Pm at 2.82–3.89 Å

c) Pnma, 191.4 Å³ per formula unit, relative energy 49.1 kJ/mol
   Pm: 6 Se at 2.81–3.01 Å
   Mg: 5 Se at 2.64–2.75 Å
   Se: 0 to 3 Mg at 2.64–2.75 Å, 2 to 4 Pm at 2.81–3.01 Å

d) Pca2_1, 178.7 Å³ per formula unit, relative energy 0.0 kJ/mol
   Pm: 6 to 7 Se at 2.83–3.16 Å
   Mg: 6 Se at 2.64–2.88 Å
   Se: 1 to 2 Mg at 2.64–2.88 Å, 3 to 4 Pm at 2.83–3.16 Å

* * *

Lowest-energy products of mixtures of solids, 0 K

Pm2Se3 + Pt: no products of lower energy found
CdTe + Ce2Te3: no products of lower energy found
RuBr3 + Y ⟶ Ru + YBr3   -696 ± 10 kJ/mol
GdCl3 + TmCl3: no products of lower energy found
BaS + In: no products of lower energy found
GeTe + Ag2Te: no products of lower energy found

* * *

Pm2Se3 + Pu -> 2 PmSe + PuSe   -32 ± 5 kcal/mol
TiI4 + CrI3: no products of lower energy found
GdBr3 + BaBr2: no products of lower energy found
3 NbI5 + 5 Er -> 3 Nb + 5 ErI3   -496 ± 10 kcal/mol
Ga2Se3 + Re: no products of lower energy found
2 PtCl2 + Hf -> 2 Pt + HfCl4   -176 ± 3 kcal/mol
2 PF5 + 7 Co -> 5 CoF2 + 2 CoP   -82 ± 9 kcal/mol
Pr2S3 + Nd2S3: no products of lower energy found